Mixtures of solids and their lowest-energy products at 0 K (calculated)

ZrS2 + Sc2S3: no products of lower energy found
SmI3 + PmI3: no products of lower energy found
HfCl4 + PtCl2: no products of lower energy found
4 GeS + 2 Sn ⟶ 3 Ge + SnS + SnGeS3   -98 ± 30 kJ/mol
PF5 + BaF2: no products of lower energy found
HgTe + Bi: no products of lower energy found


Y2O3 + Lu: no products of lower energy found

CuTe + PtTe2: no products of lower energy found

PdTe + ZrTe2: no products of lower energy found


Bi2Te3 + 2 Sc = 2 Bi + Sc2Te3   -145 ± 6 kcal/mol
LiBr + SmBr3: no products of lower energy found


3 K2S + 2 La -> 5 K + LaS + KLaS2   −208 ± 40 kJ/mol
3 ThO2 + 4 Dy -> 3 Th + 2 Dy2O3   −40 ± 20 kJ/mol
KBr + Nd: no products of lower energy found
GeF4 + TbF3: no products of lower energy found
La2Te3 + Dy -> DyTe + 2 LaTe   −108 ± 20 kJ/mol
5 ThO2 + 5 P2O5 -> Th4P6O23 + ThP4O12   −1159 ± 60 kJ/mol
Gd2Se3 + As2Se3: no products of lower energy found
3 FeF2 + 2 Ce -> 3 Fe + 2 CeF3   −1278 ± 20 kJ/mol
5 WCl6 + 6 V -> 6 VCl3 + 4 WCl2 + WCl4   −1919 ± 80 kJ/mol
Ho2Te3 + Pu -> 2 HoTe + PuTe   −77 ± 20 kJ/mol